Relaxed crystal structures (computed, from a machine-learned potential, ±0.05 eV per atom)

TbAgPb
Space group P6_3mc (No. 186), 6 atoms in the conventional cell
Cell: a = 4.727 Å, c = 7.377 Å
Tb ×2 at 0.0000 0.0000 0.5063; neighbours 6 Ag at 3.08–3.55 Å, 6 Pb at 3.17–3.43 Å, 8 Tb at 3.69–4.73 Å
Ag ×2 at 0.3333 0.6667 0.8141; neighbours 4 Pb at 2.81–3.03 Å, 6 Tb at 3.08–3.55 Å
Pb ×2 at 0.6667 0.3333 0.7249; neighbours 4 Ag at 2.81–3.03 Å, 6 Tb at 3.17–3.43 Å
Volume 71.4 Å³ per formula unit, formation energy -1.68 eV per formula unit
Same arrangement of atoms: CeCdTl, HoCuPb, GdZnIn, UPdSb

---

YAgPb
Space group P-62m (No. 189), 9 atoms in the conventional cell
Cell: a = 7.419 Å, c = 4.444 Å
Y ×3 at 0.5765 0.0000 0.0000; neighbours 5 Pb at 3.14 Å, 6 Ag at 3.30–3.52 Å, 6 Y at 3.84–4.44 Å
Ag ×3 at 0.2469 0.0000 0.5000; neighbours 4 Pb at 2.85–2.88 Å, 2 Ag at 3.17 Å, 6 Y at 3.30–3.52 Å
Pb ×1 at 0.0000 0.0000 0.0000; neighbours 6 Ag at 2.88 Å, 3 Y at 3.14 Å
Pb ×2 at 0.3333 0.6667 0.5000; neighbours 3 Ag at 2.85 Å, 6 Y at 3.14 Å
Volume 70.6 Å³ per formula unit, formation energy -1.67 eV per formula unit
Same arrangement of atoms: PrCdGa, PuNiAl, GdAgSi, DyCdGa

---

YbAg2Pb
Space group Fm-3m (No. 225), 16 atoms in the conventional cell
Cell: a = 7.029 Å
Yb ×4 at 0.0000 0.0000 0.0000; neighbours 8 Ag at 3.04 Å, 6 Pb at 3.51 Å
Ag ×8 at 0.2500 0.2500 0.7500; neighbours 4 Pb at 3.04 Å, 4 Yb at 3.04 Å, 6 Ag at 3.51 Å
Pb ×4 at 0.0000 0.5000 0.0000; neighbours 8 Ag at 3.04 Å, 6 Yb at 3.51 Å
Volume 86.8 Å³ per formula unit, formation energy -1.11 eV per formula unit
Same arrangement of atoms: TiFeCo2, Dy2IrPd, Ni2AuIn, LiPd2Ga

---

PdAg3
Space group I4/mmm (No. 139), 8 atoms in the conventional cell
Cell: a = 4.030 Å, c = 7.904 Å
Ag ×4 at 0.0000 0.5000 0.2500; neighbours 4 Pd at 2.82 Å, 8 Ag at 2.82–2.85 Å
Ag ×2 at 0.0000 0.0000 0.5000; neighbours 8 Ag at 2.82 Å, 4 Pd at 2.85 Å
Pd ×2 at 0.0000 0.0000 0.0000; neighbours 12 Ag at 2.82–2.85 Å
Volume 64.2 Å³ per formula unit, formation energy -0.24 eV per formula unit
Same arrangement of atoms: Na3Mo, YbDy3, SrDy3, Ba3Sr

* * *

### PdAg
Space group R-3m (No. 166), 6 atoms in the conventional cell
Cell: a = 2.790 Å, c = 13.753 Å
Ag ×3 at 0.3333 0.6667 0.6667; neighbours 6 Ag at 2.79 Å, 6 Pd at 2.80 Å
Pd ×3 at 0.6667 0.3333 0.8333; neighbours 6 Pd at 2.79 Å, 6 Ag at 2.80 Å
Volume 30.9 Å³ per formula unit, formation energy -0.12 eV per formula unit

---

### Pd2AgSn
Space group I-4m2 (No. 119), 8 atoms in the conventional cell
Cell: a = 3.954 Å, c = 8.288 Å
Ag ×2 at 0.0000 0.5000 0.2500; neighbours 8 Pd at 2.80–2.86 Å, 4 Sn at 2.86 Å
Sn ×2 at 0.5000 0.5000 0.5000; neighbours 8 Pd at 2.80–2.86 Å, 4 Ag at 2.86 Å
Pd ×2 at 0.0000 0.0000 0.5000; neighbours 4 Sn at 2.80 Å, 4 Pd at 2.86 Å, 4 Ag at 2.86 Å
Pd ×2 at 0.5000 0.0000 0.2500; neighbours 4 Ag at 2.80 Å, 4 Pd at 2.86 Å, 4 Sn at 2.86 Å
Volume 64.8 Å³ per formula unit, formation energy -1.56 eV per formula unit

---

### Sr2PdAg
Space group Fm-3m (No. 225), 16 atoms in the conventional cell
Cell: a = 7.558 Å
Sr ×8 at 0.2500 0.2500 0.2500; neighbours 4 Pd at 3.27 Å, 4 Ag at 3.27 Å, 6 Sr at 3.78 Å
Ag ×4 at 0.0000 0.0000 0.0000; neighbours 8 Sr at 3.27 Å
Pd ×4 at 0.0000 0.5000 0.0000; neighbours 8 Sr at 3.27 Å
Volume 107.9 Å³ per formula unit, formation energy -1.41 eV per formula unit